Crystal structure (calculated, machine-learned potential, ±0.03 eV/atom)

BaCa2Y6O12
Space group P-6 (No. 174), 21 atoms in the conventional cell
Cell: a = 10.169 Å, c = 3.368 Å
Ba ×1 at 0.3333 0.6667 0.0000; neighbours 9 O at 2.74–2.99 Å
Ca ×1 at 0.0000 0.0000 0.0000; neighbours 6 O at 2.48 Å
Ca ×1 at 0.6667 0.3333 0.5000; neighbours 6 O at 2.45 Å
Y ×3 at 0.3324 0.3185 0.0000; neighbours 6 O at 2.21–2.34 Å
Y ×3 at 0.3338 0.0137 0.5000; neighbours 6 O at 2.19–2.37 Å
O ×3 at 0.6406 0.7791 0.0000; neighbours 3 Y at 2.19–2.21 Å, 1 Ba at 2.74 Å
O ×3 at 0.0562 0.5685 0.5000; neighbours 3 Y at 2.25 Å, 2 Ba at 2.99 Å
O ×3 at 0.7252 0.5302 0.0000; neighbours 3 Y at 2.30–2.37 Å, 2 Ca at 2.45 Å
O ×3 at 0.9386 0.7977 0.5000; neighbours 3 Y at 2.28–2.34 Å, 2 Ca at 2.48 Å
Volume 301.6 Å³ per formula unit, formation energy -3.723 eV/atom

---

Crystal structures

### Ba4CaZr5O15
Space group P4/m (No. 83), 25 atoms in the conventional cell
Cell: a = 9.314 Å, c = 4.166 Å
Ba ×4; neighbours 12 O at 2.93–3.02 Å
Ca ×1; neighbours 12 O at 2.87–2.92 Å
Zr ×4; neighbours 6 O at 2.06–2.10 Å
Zr ×1; neighbours 6 O at 2.08 Å
O ×4; neighbours 2 Zr at 2.06 Å, 2 Ca at 2.92 Å, 2 Ba at 2.97 Å
O ×2; neighbours 2 Zr at 2.10 Å, 4 Ba at 2.94 Å
O ×4; neighbours 2 Zr at 2.09 Å, 4 Ba at 2.93–2.97 Å
O ×4; neighbours 2 Zr at 2.08 Å, 1 Ca at 2.87 Å, 3 Ba at 2.93–3.02 Å
O ×1; neighbours 2 Zr at 2.08 Å, 4 Ba at 2.95 Å
Volume 361.4 Å³ per formula unit, formation energy -3.638 eV/atom

### Ba4CaZr5O15
Space group I-42m (No. 121), 100 atoms in the conventional cell
Cell: a = 5.852 Å, c = 41.828 Å
Ba ×4; neighbours 12 O at 2.78–3.14 Å
Ba ×2; neighbours 12 O at 2.84–3.07 Å
Ba ×4; neighbours 12 O at 2.74–3.14 Å
Ba ×4; neighbours 12 O at 2.73–3.32 Å
Ba ×2; neighbours 12 O at 2.83–3.07 Å
Ca ×4; neighbours 8 O at 2.53–2.93 Å
Zr ×8; neighbours 6 O at 2.08–2.11 Å
Zr ×8; neighbours 6 O at 2.06–2.11 Å
Zr ×4; neighbours 6 O at 2.07–2.12 Å
O ×8; neighbours 2 Zr at 2.08 Å, 4 Ba at 2.81–3.08 Å
O ×8; neighbours 2 Zr at 2.08 Å, 4 Ba at 2.83–3.07 Å
O ×8; neighbours 2 Zr at 2.09 Å, 3 Ba at 2.73–3.14 Å
O ×8; neighbours 2 Zr at 2.12 Å, 1 Ca at 2.53 Å, 2 Ba at 2.74–3.14 Å
O ×8; neighbours 2 Zr at 2.10 Å, 1 Ca at 2.57 Å, 3 Ba at 2.78–3.32 Å
O ×8; neighbours 2 Zr at 2.11 Å, 4 Ba at 2.93 Å
O ×4; neighbours 2 Zr at 2.11 Å, 4 Ba at 2.93 Å
O ×8; neighbours 2 Zr at 2.06 Å, 2 Ba at 2.93 Å, 2 Ca at 2.93 Å
Volume 358.1 Å³ per formula unit, formation energy -3.649 eV/atom